Mixtures of solids and their lowest-energy products at 0 K (calculated)

TmCl3 + 2 CsCl ⟶ Cs2TmCl5   -0.85 ± 0.06 eV
NiI2 + NbI5: no products of lower energy found
AcI3 + Ho: no products of lower energy found
WO3 + CoO ⟶ CoWO4   -0.62 ± 0.1 eV
RbI + TiI4: no products of lower energy found
HoI3 + PbI2: no products of lower energy found
NiO + Gd2O3: no products of lower energy found
Eu2S3 + Sn ⟶ 2 EuS + SnS   -0.91 ± 0.2 eV

---

BeI2 + TbI3: no products of lower energy found

SnCl2 + 2 Cs -> Sn + 2 CsCl
Formation energies (kJ/mol): SnCl2 −334; Cs 0; Sn 0; CsCl −444.
ΔE = 1×(0) + 2×(−444) − 1×(−334) − 2×(0) = −554 ± 10 kJ/mol

PaBr5 + ZrBr4: no products of lower energy found

3 GeBr2 + 3 TcBr4 -> Tc + 3 GeBr4 + 2 TcBr3
Formation energies (kJ/mol): GeBr2 −166.8; TcBr4 −209.0; Tc 0.0; GeBr4 −345.2; TcBr3 −166.8.
ΔE = 1×(0.0) + 3×(−345.2) + 2×(−166.8) − 3×(−166.8) − 3×(−209.0) ≈ −242 ± 50 kJ/mol

---

LaI3 + RhI3: no products of lower energy found
Nd2S3 + Ga: no products of lower energy found
LaCl3 + PrCl3: no products of lower energy found
PdTe + PuTe2: no products of lower energy found